## Crystal structure (computed, ±3 kJ/mol per atom)

### Li5VF8
Space group Immm (No. 71), 28 atoms in the conventional cell
Cell: a = 5.602 Å, b = 5.764 Å, c = 8.460 Å
Li ×8 at 0.7500 0.7500 0.7500
Li ×2 at 0.5000 0.5000 0.5000
V ×2 at 0.0000 0.5000 0.0000
F ×4 at 0.5000 0.0000 0.7330
F ×8 at 0.2694 0.2392 0.5000
F ×4 at 0.5000 0.5000 0.7291
Volume 136.6 Å³ per formula unit, formation energy -4252 kJ/mol